## Crystal structures (computed, from a machine-learned potential, ±3 kJ/mol per atom)

MgPrBi2O6
Space group Cc (No. 9), 40 atoms in the conventional cell
Cell: a = 8.393 Å, b = 8.277 Å, c = 8.470 Å, β = 91.55 °
Pr ×4 at 0.2526 0.2379 0.0081; neighbours 6 O at 2.16–2.31 Å
Mg ×4 at 0.2604 0.2689 0.5013; neighbours 6 O at 2.05–2.26 Å
Bi ×4 at 0.0661 0.5148 0.2530; neighbours 4 O at 2.14–2.36 Å
Bi ×4 at 0.0366 0.0315 0.3200; neighbours 5 O at 2.11–2.77 Å
O ×4 at 0.1996 0.2947 0.2579; neighbours 1 Mg at 2.12 Å, 2 Bi at 2.14–2.63 Å, 1 Pr at 2.22 Å
O ×4 at 0.2541 0.6894 0.2454; neighbours 1 Mg at 2.10 Å, 2 Bi at 2.14–2.77 Å, 1 Pr at 2.31 Å
O ×4 at 0.1656 0.5056 0.4960; neighbours 1 Mg at 2.11 Å, 2 Bi at 2.20–2.36 Å, 1 Pr at 2.25 Å
O ×4 at 0.2690 0.0186 0.4488; neighbours 1 Mg at 2.12 Å, 1 Pr at 2.19 Å, 1 Bi at 2.21 Å
O ×4 at 0.4947 0.3211 0.4627; neighbours 1 Mg at 2.05 Å, 1 Bi at 2.15 Å, 1 Pr at 2.24 Å
O ×4 at 0.0014 0.1955 0.5068; neighbours 1 Bi at 2.11 Å, 1 Pr at 2.16 Å, 1 Mg at 2.26 Å
Volume 147.0 Å³ per formula unit, formation energy -2011 kJ/mol

---

SrMgPrBiO6
Space group F-43m (No. 216), 40 atoms in the conventional cell
Cell: a = 8.020 Å
Sr ×4 at 0.5000 0.5000 0.0000; neighbours 12 O at 2.84 Å
Pr ×4 at 0.5000 0.5000 0.5000; neighbours 12 O at 2.84 Å
Mg ×4 at 0.2500 0.7500 0.2500; neighbours 6 O at 1.98 Å
Bi ×4 at 0.2500 0.2500 0.2500; neighbours 6 O at 2.03 Å
O ×24 at 0.5025 0.2500 0.2500; neighbours 1 Mg at 1.98 Å, 1 Bi at 2.03 Å, 2 Pr at 2.84 Å, 2 Sr at 2.84 Å
Volume 129.0 Å³ per formula unit, formation energy -2385 kJ/mol

---

MgSm3BiRu4O14
Space group Cm (No. 8), 46 atoms in the conventional cell
Cell: a = 12.666 Å, b = 7.385 Å, c = 7.311 Å, β = 124.95 °
Sm ×4 at 0.3788 0.2632 0.3560; neighbours 8 O at 2.21–2.66 Å
Sm ×2 at 0.6217 0.0000 0.3674; neighbours 8 O at 2.21–2.61 Å
Mg ×2 at 0.3801 0.0000 0.6525; neighbours 6 O at 1.95–2.49 Å
Bi ×2 at 0.6516 0.0000 0.8838; neighbours 8 O at 2.23–2.88 Å
Ru ×2 at 0.1201 0.0000 0.3661; neighbours 6 O at 2.00–2.07 Å
Ru ×4 at 0.3767 0.7436 0.8824; neighbours 6 O at 1.99–2.11 Å
Ru ×2 at 0.1188 0.0000 0.8739; neighbours 6 O at 1.99–2.09 Å
O ×2 at 0.7498 0.0000 0.2536; neighbours 3 Sm at 2.21 Å, 1 Bi at 2.24 Å
O ×2 at 0.4842 0.0000 0.4998; neighbours 1 Mg at 2.16 Å, 3 Sm at 2.25–2.43 Å, 1 Bi at 2.36 Å
O ×2 at 0.0372 0.0000 0.5361; neighbours 2 Ru at 2.04–2.06 Å, 2 Sm at 2.41 Å
O ×4 at 0.2554 0.2034 0.5375; neighbours 1 Mg at 1.98 Å, 2 Ru at 2.07–2.11 Å, 2 Sm at 2.60 Å
O ×2 at 0.4572 0.0000 0.9724; neighbours 1 Mg at 1.95 Å, 2 Ru at 2.07 Å, 1 Sm at 2.41 Å, 1 Bi at 2.88 Å
O ×4 at 0.2480 0.7870 0.9570; neighbours 2 Ru at 2.02–2.09 Å, 1 Bi at 2.35 Å, 1 Sm at 2.42 Å
O ×2 at 0.2039 0.0000 0.2025; neighbours 2 Ru at 1.99 Å, 2 Sm at 2.66 Å
O ×4 at 0.5027 0.2891 0.2134; neighbours 2 Ru at 2.00 Å, 2 Sm at 2.34–2.48 Å
O ×2 at 0.7874 0.0000 0.7827; neighbours 2 Ru at 2.03 Å, 1 Bi at 2.23 Å, 1 Sm at 2.51 Å
O ×4 at 0.4948 0.7044 0.7893; neighbours 2 Ru at 1.99–2.00 Å, 1 Mg at 2.49 Å, 1 Sm at 2.63 Å, 1 Bi at 2.76 Å
Volume 280.3 Å³ per formula unit, formation energy -4410 kJ/mol

---

## Crystal structure (±0.03 eV/atom)

MgMn3BiO8
Space group R3m (No. 160), 39 atoms in the conventional cell
Cell: a = 5.747 Å, c = 23.347 Å
Mg ×3 at 0.6667 0.3333 0.7546; neighbours 3 O at 1.92 Å
Mn ×9 at 0.4970 0.9940 0.9930; neighbours 6 O at 1.89–2.01 Å
Bi ×3 at 0.6667 0.3333 0.8854; neighbours 3 O at 2.04 Å
O ×9 at 0.3552 0.1776 0.9424; neighbours 2 Mn at 2.01 Å, 1 Bi at 2.04 Å
O ×3 at 0.3333 0.6667 0.9493; neighbours 3 Mn at 1.92 Å
O ×9 at 0.5135 0.4865 0.7044; neighbours 2 Mn at 1.89 Å, 1 Mg at 1.92 Å
O ×3 at 0.0000 0.0000 0.6997; neighbours 3 Mn at 1.93 Å
Volume 222.6 Å³ per formula unit, formation energy -1.522 eV/atom

---

## Polymorphs of MnBi (±1.3 kJ/mol)

a) P6_3/mmc, 47.9 Å³ per formula unit, relative energy 0.0 kJ/mol; a = 4.275 Å, c = 6.047 Å
   Mn (0.000, 0.000, 0.500): 6 Bi at 2.89 Å, 2 Mn at 3.02 Å
   Bi (0.667, 0.333, 0.250): 6 Mn at 2.89 Å
b) P6_3/mmc, 52.6 Å³ per formula unit, relative energy 34.9 kJ/mol; a = 4.243 Å, c = 6.745 Å
   Mn (0.333, 0.667, 0.250): 6 Bi at 2.97 Å
   Bi (0.000, 0.000, 0.000): 6 Mn at 2.97 Å, 2 Bi at 3.37 Å
c) Pmma, 47.3 Å³ per formula unit, relative energy 12.6 kJ/mol; a = 5.708 Å, b = 4.431 Å, c = 7.479 Å
   Mn (0.500, 0.000, 0.500): 6 Mn at 2.85–2.88 Å, 6 Bi at 3.11–3.16 Å
   Mn (0.750, 0.500, 0.656): 5 Bi at 2.77–2.89 Å, 6 Mn at 2.88–3.68 Å
   Bi (0.750, 0.500, 0.280): 7 Mn at 2.81–3.11 Å
   Bi (0.750, 0.000, 0.877): 4 Mn at 2.77–3.16 Å, 2 Bi at 3.39 Å